## Crystal structure (calculated, machine-learned potential, ±0.03 eV/atom)

Sr2MnNbO6
Space group C2/m (No. 12), 20 atoms in the conventional cell
Cell: a = 7.712 Å, b = 7.801 Å, c = 5.608 Å, β = 133.06 °
Sr ×4 at 0.0000 0.7474 0.0000; neighbours 12 O at 2.58–3.05 Å
Mn ×2 at 0.0000 0.5000 0.5000; neighbours 6 O at 1.91–2.18 Å
Nb ×2 at 0.5000 0.5000 0.5000; neighbours 6 O at 1.95–1.98 Å
O ×4 at 0.0000 0.2538 0.5000; neighbours 1 Mn at 1.92 Å, 1 Nb at 1.98 Å, 4 Sr at 2.80–2.82 Å
O ×4 at 0.2980 0.5000 0.0278; neighbours 1 Nb at 1.95 Å, 1 Mn at 2.18 Å, 4 Sr at 2.58–2.92 Å
O ×4 at 0.2112 0.5000 0.4310; neighbours 1 Mn at 1.91 Å, 1 Nb at 1.98 Å, 4 Sr at 2.62–3.05 Å
Volume 123.2 Å³ per formula unit, formation energy -2.992 eV/atom

## Crystal structures (±0.05 eV per atom)

ErMn4Al8
Space group I4/mmm (No. 139), 26 atoms in the conventional cell
Cell: a = 8.783 Å, c = 5.181 Å
Er ×2 at 0.5000 0.5000 0.5000
Mn ×8 at 0.2500 0.2500 0.7500
Al ×8 at 0.5000 0.8380 0.5000
Al ×8 at 0.5000 0.2757 0.0000
Volume 199.8 Å³ per formula unit, formation energy −4.41 eV per formula unit

Ba2SmMoO6
Space group I4/m (No. 87), 20 atoms in the conventional cell
Cell: a = 5.941 Å, c = 8.511 Å
Ba ×4 at 0.5000 0.0000 0.7500
Sm ×2 at 0.5000 0.5000 0.5000
Mo ×2 at 0.5000 0.5000 0.0000
O ×4 at 0.5000 0.5000 0.7668
O ×8 at 0.2365 0.6984 0.0000
Volume 150.2 Å³ per formula unit, formation energy −30.27 eV per formula unit

NaH
Space group Pm-3m (No. 221), 2 atoms in the conventional cell
Cell: a = 2.928 Å
Na ×1 at 0.5000 0.5000 0.5000
H ×1 at 0.0000 0.0000 0.0000
Volume 25.1 Å³ per formula unit, formation energy −0.23 eV per formula unit

LiMo3O8
Space group P1 (No. 1), 12 atoms in the conventional cell
Cell: a = 5.147 Å, b = 5.716 Å, c = 5.719 Å, α = 65.38 °, β = 72.34 °, γ = 87.25 °
Li ×1 at 0.9270 0.5561 0.3866
Mo ×1 at 0.5416 0.4586 0.0403
Mo ×1 at 0.4248 0.9027 0.5376
Mo ×1 at 0.5025 0.0241 0.9934
O ×1 at 0.7145 0.8683 0.2429
O ×1 at 0.7355 0.3417 0.7603
O ×1 at 0.2990 0.0967 0.7476
O ×1 at 0.2949 0.6664 0.1809
O ×1 at 0.2425 0.6115 0.7284
O ×1 at 0.7508 0.3678 0.2358
O ×1 at 0.6889 0.8257 0.7499
O ×1 at 0.2610 0.1526 0.2687
Volume 145.1 Å³ per formula unit, formation energy −22.55 eV per formula unit

BaMoP2O8
Space group P-1 (No. 2), 12 atoms in the conventional cell
Cell: a = 4.842 Å, b = 4.852 Å, c = 7.795 Å, α = 85.64 °, β = 85.88 °, γ = 65.92 °
Ba ×1 at 0.0000 0.0000 0.0000
Mo ×1 at 0.0000 0.0000 0.5000
P ×2 at 0.3716 0.3734 0.2894
O ×2 at 0.7555 0.2827 0.6901
O ×2 at 0.6884 0.6855 0.8881
O ×2 at 0.2339 0.2405 0.4406
O ×2 at 0.7181 0.2349 0.3111
Volume 166.5 Å³ per formula unit, formation energy −31.89 eV per formula unit

Li7CoMn4O12
Space group P-1 (No. 2), 24 atoms in the conventional cell
Cell: a = 4.968 Å, b = 5.813 Å, c = 7.537 Å, α = 102.91 °, β = 107.31 °, γ = 91.12 °
Li ×2 at 0.0034 0.9189 0.6701
Li ×2 at 0.0203 0.4049 0.6803
Li ×2 at 0.0132 0.7556 0.9992
Li ×1 at 0.5000 0.0000 0.0000
Mn ×2 at 0.4993 0.6677 0.6735
Mn ×2 at 0.4947 0.8383 0.3249
Co ×1 at 0.5000 0.5000 0.0000
O ×2 at 0.2767 0.6879 0.8353
O ×2 at 0.2671 0.8912 0.4994
O ×2 at 0.2778 0.2155 0.8316
O ×2 at 0.2909 0.3664 0.5141
O ×2 at 0.2631 0.5648 0.1643
O ×2 at 0.2752 0.0396 0.1852
Volume 201.7 Å³ per formula unit, formation energy −50.35 eV per formula unit

SrMg6Mo
Space group P4/mmm (No. 123), 8 atoms in the conventional cell
Cell: a = 6.560 Å, c = 4.318 Å
Sr ×1 at 0.0000 0.0000 0.5000
Mg ×2 at 0.0000 0.5000 0.5000
Mg ×4 at 0.7175 0.2825 0.0000
Mo ×1 at 0.5000 0.5000 0.5000
Volume 185.8 Å³ per formula unit, formation energy 1.80 eV per formula unit

FeH5CPO4
Space group P2_1 (No. 4), 24 atoms in the conventional cell
Cell: a = 5.681 Å, b = 4.767 Å, c = 8.651 Å, β = 90.20 °
Fe ×2 at 0.2529 0.2752 0.0258
P ×2 at 0.7574 0.3385 0.1946
H ×2 at 0.1341 0.8313 0.2017
H ×2 at 0.2469 0.1483 0.5901
H ×2 at 0.1041 0.8261 0.5448
H ×2 at 0.5842 0.3404 0.4450
H ×2 at 0.5953 0.3742 0.7893
C ×2 at 0.7468 0.4214 0.3955
O ×2 at 0.9792 0.4785 0.1251
O ×2 at 0.2556 0.9731 0.2133
O ×2 at 0.4513 0.9873 0.8873
O ×2 at 0.2485 0.5245 0.8252
Volume 117.1 Å³ per formula unit, formation energy −14.89 eV per formula unit